## Crystal structures of Li24Mn11CrO36 (calculated, ±50 kJ/mol)

1) C2, 586.0 Å³ per formula unit, relative energy 0.0 kJ/mol; a = 14.722 Å, b = 8.471 Å, c = 9.529 Å, β = 99.5 °
   Li: 6 O at 1.99–2.20 Å
   Mn: 6 O at 1.88–1.92 Å, 0 to 1 Mn at 2.81 Å
   Cr: 6 O at 1.84–1.95 Å
   O: 1 to 2 Mn at 1.88–1.92 Å, 4 Li at 1.99–2.20 Å, 0 to 1 Cr at 1.84–1.95 Å

2) P1, 585.9 Å³ per formula unit, relative energy 1.0 kJ/mol; a = 4.907 Å, b = 10.346 Å, c = 12.749 Å, α = 112.8 °, β = 97.1 °, γ = 94.9 °
   Li: 6 O at 1.99–2.18 Å
   Mn: 6 O at 1.87–1.92 Å
   Cr: 6 O at 1.85–1.94 Å
   O: 1 to 2 Mn at 1.87–1.92 Å, 4 Li at 1.99–2.18 Å, 0 to 1 Cr at 1.85–1.94 Å

## Relaxed crystal structures (±0.03 eV/atom)

Li2Mn2CrO6
Space group P1 (No. 1), 22 atoms in the conventional cell
Cell: a = 4.938 Å, b = 5.033 Å, c = 9.893 Å, α = 90.13 °, β = 90.01 °, γ = 118.85 °
Li ×1 at 0.7809 0.5307 0.7440
Li ×1 at 0.7184 0.9703 0.2441
Li ×1 at 0.4170 0.8462 0.7424
Li ×1 at 0.0825 0.6555 0.2421
Mn ×1 at 0.7396 0.3500 0.0055
Mn ×1 at 0.4099 0.6841 0.0014
Mn ×1 at 0.7606 0.1498 0.5056
Mn ×1 at 0.0902 0.8155 0.5013
Cr ×1 at 0.0815 0.0195 0.9968
Cr ×1 at 0.4186 0.4802 0.4965
O ×1 at 0.7541 0.8046 0.6047
O ×1 at 0.7466 0.6962 0.1048
O ×1 at 0.4290 0.3669 0.9004
O ×1 at 0.0704 0.1315 0.4003
O ×1 at 0.0746 0.3571 0.1029
O ×1 at 0.1057 0.7021 0.8912
O ×1 at 0.7765 0.4939 0.3998
O ×1 at 0.4262 0.1440 0.6029
O ×1 at 0.7230 0.0044 0.8999
O ×1 at 0.3938 0.7967 0.3911
O ×1 at 0.1121 0.5254 0.6111
O ×1 at 0.3888 0.9756 0.1112
Volume 107.7 Å³ per formula unit, formation energy -2.150 eV/atom

Li2Mn2CrO6
Space group C2 (No. 5), 44 atoms in the conventional cell
Cell: a = 5.172 Å, b = 8.536 Å, c = 10.055 Å, β = 90.01 °
Li ×4 at 0.8107 0.3200 0.2238
Li ×4 at 0.3108 0.3105 0.2761
Mn ×2 at 0.0000 0.1534 0.0000
Mn ×2 at 0.0000 0.3173 0.5000
Mn ×2 at 0.0000 0.6487 0.5000
Mn ×2 at 0.0000 0.8222 0.0000
Cr ×2 at 0.0000 0.9843 0.5000
Cr ×2 at 0.0000 0.4891 0.0000
O ×4 at 0.3218 0.6560 0.5966
O ×4 at 0.1291 0.8103 0.3892
O ×4 at 0.8714 0.3147 0.8892
O ×4 at 0.6642 0.4862 0.0977
O ×4 at 0.8370 0.4814 0.5977
O ×4 at 0.8224 0.6604 0.9033
Volume 111.0 Å³ per formula unit, formation energy -2.139 eV/atom

Li8Mn15CrO32
Space group C2/m (No. 12), 112 atoms in the conventional cell
Cell: a = 11.425 Å, b = 11.422 Å, c = 10.139 Å, β = 123.76 °
Li ×8 at 0.1861 0.7525 0.6258
Li ×4 at 0.8100 0.5000 0.8689
Li ×4 at 0.8079 0.0000 0.8746
Mn ×4 at 0.7480 0.5000 0.4875
Mn ×2 at 0.0000 0.5000 0.5000
Mn ×8 at 0.4927 0.8738 0.7438
Mn ×8 at 0.9988 0.8746 0.7498
Mn ×4 at 0.5000 0.7490 0.0000
Mn ×4 at 0.7500 0.2500 0.0000
Cr ×2 at 0.5000 0.5000 0.5000
O ×8 at 0.8804 0.1141 0.5226
O ×8 at 0.8711 0.6094 0.4909
O ×4 at 0.6029 0.5000 0.7357
O ×4 at 0.8811 0.0000 0.7402
O ×4 at 0.5978 0.0000 0.7276
O ×4 at 0.8662 0.5000 0.7170
O ×8 at 0.3937 0.7458 0.7711
O ×8 at 0.6042 0.7481 0.7466
O ×8 at 0.6216 0.8585 0.9997
O ×8 at 0.1133 0.8663 0.9785
Volume 550.0 Å³ per formula unit, formation energy -2.108 eV/atom

Li2Mn3CrO8
Space group C2/m (No. 12), 28 atoms in the conventional cell
Cell: a = 10.073 Å, b = 5.684 Å, c = 5.767 Å, β = 123.88 °
Li ×4 at 0.1153 0.0000 0.3683
Mn ×4 at 0.2500 0.7500 0.0000
Mn ×2 at 0.5000 0.0000 0.5000
Cr ×2 at 0.5000 0.0000 0.0000
O ×4 at 0.2433 0.0000 0.2110
O ×8 at 0.4778 0.2281 0.2342
O ×4 at 0.2627 0.0000 0.7891
Volume 137.1 Å³ per formula unit, formation energy -2.163 eV/atom

Li5MnCr3O8
Space group P6_3mc (No. 186), 34 atoms in the conventional cell
Cell: a = 5.868 Å, c = 9.784 Å
Li ×6 at 0.1961 0.8039 0.9389
Li ×2 at 0.3333 0.6667 0.7255
Li ×2 at 0.0000 0.0000 0.0149
Mn ×2 at 0.6667 0.3333 0.9756
Cr ×6 at 0.8319 0.6639 0.7141
O ×6 at 0.1584 0.8416 0.6001
O ×6 at 0.5055 0.4945 0.8288
O ×2 at 0.0000 0.0000 0.8260
O ×2 at 0.6667 0.3333 0.5987
Volume 145.9 Å³ per formula unit, formation energy -2.255 eV/atom

Li2MnCr3O8
Space group P-1 (No. 2), 14 atoms in the conventional cell
Cell: a = 5.730 Å, b = 5.747 Å, c = 5.792 Å, α = 61.11 °, β = 89.95 °, γ = 60.12 °
Li ×1 at 0.5000 0.0000 0.5000
Li ×1 at 0.0000 0.0000 0.5000
Mn ×1 at 0.0000 0.0000 0.0000
Cr ×1 at 0.0000 0.5000 0.0000
Cr ×1 at 0.5000 0.0000 0.0000
Cr ×1 at 0.5000 0.5000 0.0000
O ×2 at 0.7476 0.5255 0.2051
O ×2 at 0.2245 0.5355 0.2066
O ×2 at 0.2291 0.0278 0.2163
O ×2 at 0.2575 0.9711 0.7869
Volume 137.4 Å³ per formula unit, formation energy -2.147 eV/atom

Li24Mn5Cr7O36
Space group P1 (No. 1), 72 atoms in the conventional cell
Cell: a = 4.901 Å, b = 9.525 Å, c = 13.023 Å, α = 96.91 °, β = 100.11 °, γ = 94.57 °
Li: neighbours 6 O at 2.01–2.28 Å
Mn: neighbours 6 O at 1.88–1.92 Å, 0 to 1 Mn at 2.82 Å
Cr: neighbours 6 O at 1.83–1.98 Å
O: neighbours 0 to 2 Cr at 1.83–1.98 Å, 0 to 2 Mn at 1.88–1.92 Å, 4 Li at 2.01–2.28 Å
Volume 591.0 Å³ per formula unit, formation energy -2.224 eV/atom

Li3Mn2Cr2O8
Space group P-1 (No. 2), 15 atoms in the conventional cell
Cell: a = 5.724 Å, b = 5.734 Å, c = 5.775 Å, α = 118.79 °, β = 119.04 °, γ = 90.49 °
Li ×1 at 0.5000 0.0000 0.5000
Li ×1 at 0.5000 0.5000 0.0000
Li ×1 at 0.0000 0.0000 0.5000
Mn ×1 at 0.0000 0.0000 0.0000
Mn ×1 at 0.0000 0.5000 0.5000
Cr ×1 at 0.0000 0.5000 0.0000
Cr ×1 at 0.5000 0.5000 0.5000
O ×2 at 0.7883 0.2668 0.0395
O ×2 at 0.7715 0.2836 0.5314
O ×2 at 0.2388 0.2603 0.0262
O ×2 at 0.7507 0.7222 0.4833
Volume 137.8 Å³ per formula unit, formation energy -2.213 eV/atom